## Crystal structures (computed, ±3 kJ/mol per atom)

### Gd2TiO5
Space group Pnma (No. 62), 32 atoms in the conventional cell
Cell: a = 10.426 Å, b = 3.732 Å, c = 11.291 Å
Gd ×4 at 0.3630 0.2500 0.4433
Gd ×4 at 0.8879 0.2500 0.7226
Ti ×4 at 0.1766 0.7500 0.6203
O ×4 at 0.2404 0.2500 0.2701
O ×4 at 0.2235 0.7500 0.4586
O ×4 at 0.0073 0.2500 0.8954
O ×4 at 0.9887 0.2500 0.3449
O ×4 at 0.7652 0.7500 0.3823
Volume 109.8 Å³ per formula unit, formation energy -2858 kJ/mol

---

### Gd2TiO5
Space group Pnma (No. 62), 32 atoms in the conventional cell
Cell: a = 7.499 Å, b = 3.626 Å, c = 15.527 Å
Gd ×4 at 0.1418 0.7500 0.0747
Gd ×4 at 0.1266 0.7500 0.7404
Ti ×4 at 0.1358 0.7500 0.4195
O ×4 at 0.1062 0.2500 0.1699
O ×4 at 0.1046 0.2500 0.4575
O ×4 at 0.0873 0.2500 0.6483
O ×4 at 0.1451 0.2500 0.9869
O ×4 at 0.2640 0.7500 0.3205
Volume 105.6 Å³ per formula unit, formation energy -2825 kJ/mol